## Mg6AlB polymorphs (calculated, machine-learned potential, ±5 kJ/mol)

a) Pm, 159.7 Å³ per formula unit, relative energy 0.0 kJ/mol; a = 8.113 Å, b = 4.024 Å, c = 10.105 Å, β = 104.4 °
   Mg: 0 to 2 B at 2.34–2.65 Å, 6 to 10 Mg at 2.70–3.50 Å, 0 to 2 Al at 2.75–3.08 Å
   Al: 9 Mg at 2.75–3.08 Å
   B: 7 Mg at 2.34–2.65 Å

b) Amm2, 156.2 Å³ per formula unit, relative energy 51.6 kJ/mol; a = 3.955 Å, b = 8.434 Å, c = 9.367 Å
   Mg: 0 to 2 B at 2.44–2.68 Å, 8 to 9 Mg at 2.89–3.47 Å, 0 to 2 Al at 2.83–3.18 Å
   Al: 8 Mg at 2.83–3.18 Å
   B: 8 Mg at 2.44–2.68 Å


## Relaxed crystal structures (±0.03 eV/atom)

### Al7BSi3O18
Space group Pnma (No. 62), 116 atoms in the conventional cell
Cell: a = 4.724 Å, b = 11.686 Å, c = 19.991 Å
Al ×4 at 0.8925 0.7500 0.2496
Al ×8 at 0.0587 0.8899 0.4722
Al ×8 at 0.5597 0.0087 0.4306
Al ×8 at 0.5541 0.1436 0.2871
Si ×4 at 0.5889 0.7500 0.4038
Si ×8 at 0.0870 0.9746 0.3275
B ×4 at 0.7227 0.2500 0.4162
O ×4 at 0.6452 0.7500 0.3231
O ×8 at 0.1429 0.8572 0.2858
O ×8 at 0.3973 0.8604 0.4234
O ×8 at 0.8964 0.9485 0.3929
O ×8 at 0.8957 0.0615 0.2827
O ×4 at 0.8776 0.7500 0.4523
O ×8 at 0.3793 0.0435 0.3489
O ×4 at 0.2591 0.2500 0.2708
O ×4 at 0.6506 0.2500 0.3513
O ×8 at 0.7552 0.1482 0.4483
O ×8 at 0.2504 0.0341 0.4878
Volume 275.9 Å³ per formula unit, formation energy -3.342 eV/atom

### SrLaDySnO6
Space group P4_2 (No. 77), 40 atoms in the conventional cell
Cell: a = 8.301 Å, c = 8.299 Å
Sr ×2 at 0.0000 0.0000 0.5223
Sr ×2 at 0.5000 0.5000 0.4779
La ×2 at 0.5000 0.0000 0.9501
La ×2 at 0.0000 0.5000 0.9979
Dy ×4 at 0.7552 0.2552 0.7471
Sn ×4 at 0.2527 0.7520 0.2492
O ×4 at 0.2941 0.7998 0.0113
O ×4 at 0.7024 0.7958 0.9896
O ×4 at 0.0091 0.7005 0.2040
O ×4 at 0.9881 0.7950 0.7962
O ×4 at 0.2884 0.5096 0.2155
O ×4 at 0.2153 0.4886 0.8137
Volume 142.9 Å³ per formula unit, formation energy -3.196 eV/atom
Same arrangement of atoms: BaEuYSnO6, BaCaLaBiO6, BaTbEuSnO6, KCaNdWO6

### W2Te2SeS
Space group P3m1 (No. 156), 12 atoms in the conventional cell
Cell: a = 3.356 Å, c = 35.067 Å
Te ×1 at 0.6667 0.3333 0.7096
Te ×1 at 0.0000 0.0000 0.0451
Te ×1 at 0.0000 0.0000 0.1516
Te ×1 at 0.6667 0.3333 0.6031
W ×1 at 0.6667 0.3333 0.0983
W ×1 at 0.6667 0.3333 0.4625
W ×1 at 0.0000 0.0000 0.2857
W ×1 at 0.0000 0.0000 0.6564
Se ×1 at 0.0000 0.0000 0.4157
Se ×1 at 0.0000 0.0000 0.5095
S ×1 at 0.6667 0.3333 0.3285
S ×1 at 0.6667 0.3333 0.2428
Volume 171.0 Å³ per formula unit, formation energy -0.365 eV/atom

### Na4Ti4Si3O22
Space group P1 (No. 1), 33 atoms in the conventional cell
Cell: a = 7.666 Å, b = 7.692 Å, c = 7.749 Å, α = 88.89 °, β = 88.88 °, γ = 87.46 °
Na ×1 at 0.6626 0.6593 0.8611
Na ×1 at 0.3312 0.3243 0.8841
Na ×1 at 0.9624 0.3891 0.3799
Na ×1 at 0.3895 0.9656 0.3857
Ti ×1 at 0.1132 0.1109 0.1169
Ti ×1 at 0.8424 0.1316 0.8420
Ti ×1 at 0.1335 0.8399 0.8417
Ti ×1 at 0.8535 0.8499 0.1388
Si ×1 at 0.9874 0.9860 0.4892
Si ×1 at 0.4882 0.9824 0.9823
Si ×1 at 0.9867 0.4852 0.9817
O ×1 at 0.8758 0.8733 0.8664
O ×1 at 0.1069 0.8608 0.1025
O ×1 at 0.8630 0.1038 0.1031
O ×1 at 0.1064 0.1038 0.8652
O ×1 at 0.1064 0.3605 0.1062
O ×1 at 0.3637 0.1006 0.1084
O ×1 at 0.1084 0.1079 0.3657
O ×1 at 0.8557 0.3814 0.8604
O ×1 at 0.3844 0.8533 0.8594
O ×1 at 0.8652 0.8633 0.3779
O ×1 at 0.1224 0.5928 0.8601
O ×1 at 0.8633 0.6043 0.1087
O ×1 at 0.6080 0.8583 0.1077
O ×1 at 0.5945 0.1199 0.8615
O ×1 at 0.8653 0.1223 0.6007
O ×1 at 0.1256 0.8650 0.6001
O ×1 at 0.3474 0.3905 0.5520
O ×1 at 0.4956 0.3753 0.2996
O ×1 at 0.4183 0.6335 0.4098
O ×1 at 0.4900 0.2972 0.4682
O ×1 at 0.4130 0.5588 0.5776
O ×1 at 0.5617 0.5410 0.3268
Volume 456.3 Å³ per formula unit, formation energy -2.301 eV/atom


## Relaxed crystal structures (±0.7 kcal/mol per atom)

### Al6B5O18
Space group P-1 (No. 2), 58 atoms in the conventional cell
Cell: a = 8.175 Å, b = 8.964 Å, c = 8.985 Å, α = 117.95 °, β = 92.19 °, γ = 93.37 °
Al ×2 at 0.4661 0.3455 0.3496; neighbours 5 O at 1.75–1.94 Å
Al ×2 at 0.4508 0.0156 0.6670; neighbours 5 O at 1.77–2.15 Å
Al ×2 at 0.4464 0.6353 0.9815; neighbours 5 O at 1.74–1.93 Å
Al ×2 at 0.9502 0.6504 0.6301; neighbours 5 O at 1.76–1.94 Å
Al ×2 at 0.9809 0.9641 0.3166; neighbours 5 O at 1.75–1.95 Å
Al ×2 at 0.9684 0.3477 0.0130; neighbours 5 O at 1.75–2.03 Å
B ×2 at 0.7479 0.8754 0.1283; neighbours 4 O at 1.40–1.54 Å
B ×2 at 0.7459 0.2460 0.1261; neighbours 4 O at 1.41–1.54 Å
B ×2 at 0.7550 0.8639 0.7177; neighbours 4 O at 1.42–1.53 Å
B ×2 at 0.4618 0.6655 0.3287; neighbours 3 O at 1.38–1.41 Å
B ×2 at 0.9438 0.3373 0.6737; neighbours 3 O at 1.35–1.43 Å
O ×2 at 0.2500 0.3056 0.2859; neighbours 1 B at 1.50 Å, 2 Al at 1.80–1.81 Å
O ×2 at 0.2331 0.9971 0.6814; neighbours 1 B at 1.54 Å, 2 Al at 1.79 Å
O ×2 at 0.2468 0.7025 0.0150; neighbours 1 B at 1.54 Å, 2 Al at 1.76 Å
O ×2 at 0.4158 0.1202 0.3057; neighbours 1 B at 1.43 Å, 2 Al at 1.77–1.88 Å
O ×2 at 0.4219 0.1865 0.8866; neighbours 1 B at 1.44 Å, 2 Al at 1.74–1.88 Å
O ×2 at 0.3852 0.6479 0.7830; neighbours 1 B at 1.48 Å, 2 Al at 1.75–1.89 Å
O ×2 at 0.8801 0.8302 0.5858; neighbours 1 B at 1.53 Å, 2 Al at 1.90–1.94 Å
O ×2 at 0.8806 0.7716 0.1112; neighbours 1 B at 1.44 Å, 2 Al at 1.75–1.95 Å
O ×2 at 0.9175 0.2852 0.1878; neighbours 1 B at 1.45 Å, 2 Al at 1.76–1.95 Å
O ×2 at 0.5389 0.4130 0.5694; neighbours 1 B at 1.39 Å, 2 Al at 1.83–1.94 Å
O ×2 at 0.5387 0.1598 0.5959; neighbours 1 B at 1.38 Å, 2 Al at 1.82–2.15 Å
O ×2 at 0.5389 0.4364 0.8476; neighbours 1 B at 1.41 Å, 2 Al at 1.85–1.93 Å
O ×2 at 0.0541 0.5835 0.4318; neighbours 1 B at 1.43 Å, 2 Al at 1.85–1.90 Å
O ×2 at 0.0677 0.8326 0.3882; neighbours 1 B at 1.35 Å, 1 Al at 1.75 Å
O ×2 at 0.0494 0.5593 0.1533; neighbours 1 B at 1.38 Å, 2 Al at 1.78–2.03 Å
O ×2 at 0.7849 0.9590 0.0335; neighbours 1 B at 1.40 Å, 1 O at 1.43 Å
O ×2 at 0.6687 0.0836 0.0808; neighbours 1 B at 1.41 Å, 1 O at 1.43 Å
O ×2 at 0.8682 0.0052 0.8190; neighbours 1 B at 1.42 Å, 1 Al at 1.86 Å
Volume 289.5 Å³ per formula unit, formation energy -1832 kcal/mol

---

### PbAlBO4
Space group Pbcn (No. 60), 56 atoms in the conventional cell
Cell: a = 7.020 Å, b = 9.811 Å, c = 9.363 Å
Al ×4 at 0.5000 0.0000 0.5000; neighbours 6 O at 1.82–1.97 Å
Al ×4 at 0.0000 0.6652 0.2500; neighbours 6 O at 1.83–2.00 Å
B ×8 at 0.7783 0.5945 0.7529; neighbours 3 O at 1.37 Å
Pb ×8 at 0.5722 0.6711 0.0485; neighbours 4 O at 2.30–2.35 Å
O ×8 at 0.3309 0.8905 0.3876; neighbours 1 B at 1.37 Å, 1 Al at 1.92 Å, 1 Pb at 2.34 Å
O ×8 at 0.6721 0.6959 0.8166; neighbours 1 B at 1.38 Å, 1 Al at 1.92 Å, 1 Pb at 2.30 Å
O ×8 at 0.8362 0.5174 0.3302; neighbours 1 B at 1.38 Å, 2 Al at 1.97–2.00 Å
O ×8 at 0.3997 0.1578 0.4299; neighbours 2 Al at 1.82 Å, 2 Pb at 2.31–2.35 Å
Volume 80.6 Å³ per formula unit, formation energy -419 kcal/mol

---

### Rb2Al2B2O7
Space group P2_1/c (No. 14), 52 atoms in the conventional cell
Cell: a = 8.807 Å, b = 7.535 Å, c = 11.816 Å, β = 103.89 °
Rb ×4 at 0.9665 0.3613 0.8748; neighbours 9 O at 2.77–3.70 Å
Rb ×4 at 0.5463 0.8685 0.1476; neighbours 10 O at 2.89–3.61 Å
Al ×4 at 0.3434 0.8749 0.3792; neighbours 4 O at 1.72–1.76 Å
Al ×4 at 0.8140 0.5802 0.3649; neighbours 4 O at 1.72–1.76 Å
B ×4 at 0.8438 0.4136 0.5901; neighbours 3 O at 1.37 Å
B ×4 at 0.3151 0.1158 0.5615; neighbours 3 O at 1.37 Å
O ×4 at 0.2325 0.5414 0.5210; neighbours 1 B at 1.37 Å, 1 Al at 1.76 Å, 3 Rb at 2.89–3.38 Å
O ×4 at 0.8018 0.8079 0.3958; neighbours 1 B at 1.38 Å, 1 Al at 1.76 Å, 3 Rb at 2.92–3.27 Å
O ×4 at 0.2787 0.9648 0.4967; neighbours 1 B at 1.37 Å, 1 Al at 1.76 Å, 3 Rb at 3.03–3.61 Å
O ×4 at 0.3133 0.0219 0.2644; neighbours 2 Al at 1.72 Å, 3 Rb at 2.97–3.70 Å
O ×4 at 0.0064 0.5326 0.3603; neighbours 1 B at 1.37 Å, 1 Al at 1.75 Å, 2 Rb at 2.96–3.00 Å
O ×4 at 0.5398 0.8080 0.4162; neighbours 1 B at 1.37 Å, 1 Al at 1.75 Å, 3 Rb at 3.03–3.44 Å
O ×4 at 0.7644 0.1793 0.1577; neighbours 1 B at 1.37 Å, 1 Al at 1.75 Å, 2 Rb at 2.77–3.01 Å
Volume 190.3 Å³ per formula unit, formation energy -881 kcal/mol